Polymorphs of Li2NiFe2O6 (calculated, ±7 kJ/mol)

1) Cmce, 110.3 Å³ per formula unit, energy above the lowest 37.5 kJ/mol; a = 8.476 Å, b = 5.158 Å, c = 10.092 Å
   Li: 4 O at 1.96–2.04 Å
   Fe: 6 O at 1.84–2.14 Å
   Ni: 6 O at 2.05 Å
   O: 2 Fe at 1.84–2.14 Å, 0 to 2 Li at 1.96–2.04 Å, 1 Ni at 2.05 Å
2) C2/m, 102.0 Å³ per formula unit, energy above the lowest 0.0 kJ/mol; a = 12.822 Å, b = 8.555 Å, c = 5.765 Å, β = 104.5 °
   Li: 6 O at 1.99–2.22 Å
   Fe: 6 O at 1.85–2.06 Å
   Ni: 6 O at 1.88–2.10 Å
   O: 0 to 2 Ni at 1.88–2.10 Å, 1 to 3 Fe at 1.85–2.06 Å, 2 Li at 1.99–2.22 Å